## Relaxed crystal structures (calculated, ±5 kJ/mol per atom)

### Bi4V2O11
Space group P2_1 (No. 4), 34 atoms in the conventional cell
Cell: a = 7.097 Å, b = 9.158 Å, c = 8.728 Å, β = 101.82 °
V ×2 at 0.9201 0.1850 0.5742; neighbours 4 O at 1.65–1.77 Å
V ×2 at 0.3666 0.6728 0.0449; neighbours 4 O at 1.68–1.76 Å
Bi ×2 at 0.3394 0.4548 0.6909; neighbours 5 O at 2.09–2.86 Å
Bi ×2 at 0.3197 0.0800 0.5175; neighbours 6 O at 2.11–2.71 Å
Bi ×2 at 0.1567 0.0431 0.9635; neighbours 4 O at 2.06–2.31 Å
Bi ×2 at 0.3991 0.3205 0.2206; neighbours 5 O at 2.06–2.67 Å
O ×2 at 0.3918 0.0866 0.2897; neighbours 3 Bi at 2.15–2.23 Å
O ×2 at 0.2955 0.5901 0.4690; neighbours 1 V at 1.73 Å, 2 Bi at 2.27–2.71 Å
O ×2 at 0.6500 0.2287 0.1499; neighbours 1 V at 1.76 Å, 2 Bi at 2.17–2.86 Å
O ×2 at 0.6126 0.8044 0.4764; neighbours 3 Bi at 2.09–2.67 Å
O ×2 at 0.9681 0.6609 0.5831; neighbours 1 V at 1.73 Å, 1 Bi at 2.18 Å
O ×2 at 0.7939 0.7599 0.9789; neighbours 2 Bi at 2.06 Å
O ×2 at 0.1622 0.5947 0.0729; neighbours 1 V at 1.68 Å, 1 Bi at 2.27 Å
O ×2 at 0.5388 0.5372 0.0912; neighbours 1 V at 1.73 Å, 2 Bi at 2.31–2.58 Å
O ×2 at 0.5747 0.3197 0.8403; neighbours 1 V at 1.68 Å, 1 Bi at 2.26 Å
O ×2 at 0.9010 0.6082 0.2760; neighbours 1 V at 1.77 Å, 2 Bi at 2.13–2.63 Å
O ×2 at 0.1109 0.8606 0.3966; neighbours 1 V at 1.65 Å, 1 Bi at 2.59 Å
Volume 277.6 Å³ per formula unit, formation energy −2717 kJ/mol

### Rb2CuTaS4
Space group Fddd (No. 70), 64 atoms in the conventional cell, origin choice 2
Cell: a = 5.567 Å, b = 13.377 Å, c = 23.515 Å
Rb ×16 at 0.3750 0.3750 0.6966; neighbours 8 S at 3.42–3.60 Å
Ta ×8 at 0.3750 0.8750 0.3750; neighbours 4 S at 2.28 Å, 2 Cu at 2.78 Å
Cu ×8 at 0.3750 0.3750 0.3750; neighbours 4 S at 2.35 Å, 2 Ta at 2.78 Å
S ×32 at 0.3853 0.2236 0.5699; neighbours 1 Ta at 2.28 Å, 1 Cu at 2.35 Å, 4 Rb at 3.42–3.60 Å
Volume 218.9 Å³ per formula unit, formation energy −962 kJ/mol

### Y2Se3
Space group I-42d (No. 122), 80 atoms in the conventional cell
Cell: a = 8.600 Å, c = 25.813 Å
Y ×8 at 0.0000 0.0000 0.3339; neighbours 8 Se at 2.85–3.10 Å
Y ×8 at 0.7500 0.3827 0.3750; neighbours 8 Se at 2.86–3.18 Å
Y ×16 at 0.1342 0.2601 0.4608; neighbours 8 Se at 2.83–3.24 Å
Se ×16 at 0.3210 0.9339 0.3157; neighbours 6 Y at 2.86–3.24 Å
Se ×16 at 0.9300 0.6826 0.3551; neighbours 5 Y at 2.83–3.10 Å
Se ×16 at 0.8223 0.4209 0.4830; neighbours 5 Y at 2.83–3.10 Å
Volume 119.3 Å³ per formula unit, formation energy −1046 kJ/mol
Same arrangement of atoms: Dy2S3, Tb2Se3, Ho2S3, Sm2S3

### CeS
Space group Fm-3m (No. 225), 8 atoms in the conventional cell
Cell: a = 5.729 Å
Ce ×4 at 0.0000 0.0000 0.5000; neighbours 6 S at 2.86 Å
S ×4 at 0.5000 0.5000 0.0000; neighbours 6 Ce at 2.86 Å
Volume 47.0 Å³ per formula unit, formation energy −459 kJ/mol
Same arrangement of atoms: HgS, GeC, SmO, MnN

### Li3CoOF3
Space group P4/mmm (No. 123), 8 atoms in the conventional cell
Cell: a = 2.871 Å, c = 8.251 Å
Li ×1 at 0.0000 0.0000 0.0000; neighbours 6 F at 1.94–2.03 Å
Li ×2 at 0.5000 0.5000 0.7583; neighbours 5 F at 1.99–2.03 Å, 1 O at 2.13 Å
Co ×1 at 0.0000 0.0000 0.5000; neighbours 4 O at 2.03 Å, 2 F at 2.18 Å
O ×1 at 0.5000 0.5000 0.5000; neighbours 4 Co at 2.03 Å, 2 Li at 2.13 Å
F ×1 at 0.5000 0.5000 0.0000; neighbours 6 Li at 1.99–2.03 Å
F ×2 at 0.0000 0.0000 0.7644; neighbours 5 Li at 1.94–2.03 Å, 1 Co at 2.18 Å
Volume 68.0 Å³ per formula unit, formation energy −2053 kJ/mol

### UN2Br4O4
Space group P-1 (No. 2), 11 atoms in the conventional cell
Cell: a = 5.327 Å, b = 6.686 Å, c = 7.782 Å, α = 81.08 °, β = 70.58 °, γ = 78.28 °
U ×1 at 0.0000 0.0000 0.0000; neighbours 2 O at 1.75 Å, 4 Br at 2.79–3.01 Å
Br ×2 at 0.5025 0.8885 0.7440; neighbours 1 U at 2.79 Å, 1 Br at 2.88 Å
Br ×2 at 0.1526 0.3812 0.0717; neighbours 2 Br at 2.45–2.88 Å, 1 U at 3.01 Å
N ×2 at 0.6739 0.4332 0.5140; neighbours 2 O at 1.36 Å
O ×2 at 0.1024 0.8424 0.1749; neighbours 1 U at 1.75 Å
O ×2 at 0.5887 0.5801 0.3954; neighbours 2 N at 1.36 Å
Volume 254.8 Å³ per formula unit, formation energy −718 kJ/mol

### SnH5CN2Cl3
Space group P1 (No. 1), 12 atoms in the conventional cell
Cell: a = 5.682 Å, b = 5.760 Å, c = 5.760 Å, α = 102.91 °, β = 91.18 °, γ = 91.76 °
Sn ×1 at 0.3799 0.3518 0.4852; neighbours 6 Cl at 2.53–3.26 Å
H ×1 at 0.6869 0.9312 0.7883; neighbours 1 N at 1.02 Å
H ×1 at 0.6915 0.6543 0.0655; neighbours 1 N at 1.01 Å
H ×1 at 0.9300 0.1240 0.8081; neighbours 1 N at 1.01 Å
H ×1 at 0.9380 0.6785 0.2527; neighbours 1 N at 1.01 Å
H ×1 at 0.1162 0.9754 0.1005; neighbours 1 C at 1.08 Å
C ×1 at 0.9439 0.9036 0.0325; neighbours 1 H at 1.08 Å, 2 N at 1.30 Å
N ×1 at 0.8451 0.9927 0.8669; neighbours 2 H at 1.01 Å, 1 C at 1.30 Å
N ×1 at 0.8497 0.7355 0.1234; neighbours 2 H at 1.01 Å, 1 C at 1.30 Å
Cl ×1 at 0.3586 0.7980 0.5309; neighbours 2 Sn at 2.53–3.26 Å
Cl ×1 at 0.8288 0.3831 0.5144; neighbours 2 Sn at 2.55–3.15 Å
Cl ×1 at 0.3583 0.3987 0.9316; neighbours 2 Sn at 2.53–3.26 Å
Volume 183.6 Å³ per formula unit, formation energy −690 kJ/mol

### ScCd
Space group Pm-3m (No. 221), 2 atoms in the conventional cell
Cell: a = 3.501 Å
Sc ×1 at 0.5000 0.5000 0.5000; neighbours 8 Cd at 3.03 Å, 6 Sc at 3.50 Å
Cd ×1 at 0.0000 0.0000 0.0000; neighbours 8 Sc at 3.03 Å, 6 Cd at 3.50 Å
Volume 42.9 Å³ per formula unit, formation energy −60 kJ/mol
Same arrangement of atoms: MgZr, HfIr, MgRh, CrNi

---

## Relaxed crystal structures (±1.2 kcal/mol per atom)

IrPd3
Space group I4/mmm (No. 139), 8 atoms in the conventional cell
Cell: a = 3.868 Å, c = 7.663 Å
Ir ×2 at 0.5000 0.5000 0.5000
Pd ×4 at 0.0000 0.5000 0.2500
Pd ×2 at 0.0000 0.0000 0.5000
Volume 57.3 Å³ per formula unit, formation energy 10 kcal/mol

Zn3Sn2Ge3O12
Space group Ia-3d (No. 230), 160 atoms in the conventional cell
Cell: a = 12.322 Å
Zn ×24 at 0.1250 0.5000 0.7500
Sn ×16 at 0.7500 0.7500 0.7500
Ge ×24 at 0.2500 0.6250 0.5000
O ×96 at 0.0930 0.6951 0.7215
Volume 233.9 Å³ per formula unit, formation energy -760 kcal/mol